Reactions of solids, 0 K (computed)

3 BaS + 2 GaF3 ⟶ 3 BaF2 + Ga2S3
Formation energies (kJ/mol): BaS -473.4; GaF3 -1135.1; BaF2 -1213.9; Ga2S3 -418.4.
ΔE = 3×(-1213.9) + 1×(-418.4) − 3×(-473.4) − 2×(-1135.1) ≈ -370 ± 30 kJ/mol

Al2S3 + 2 GaCl3 ⟶ 2 AlCl3 + Ga2S3
Formation energies (kJ/mol): Al2S3 -638.2; GaCl3 -522.1; AlCl3 -710.7; Ga2S3 -418.4.
ΔE = 2×(-710.7) + 1×(-418.4) − 1×(-638.2) − 2×(-522.1) ≈ -157 ± 30 kJ/mol

2 La2O3 + 3 ZrSe2 ⟶ 2 La2Se3 + 3 ZrO2
Formation energies (kJ/mol): La2O3 -1791.9; ZrSe2 -440.3; La2Se3 -1111.0; ZrO2 -1099.8.
ΔE = 2×(-1111.0) + 3×(-1099.8) − 2×(-1791.9) − 3×(-440.3) ≈ -617 ± 60 kJ/mol

3 Li2Te + 2 K3N ⟶ 2 Li3N + 3 K2Te
Formation energies (kJ/mol): Li2Te -347.7; K3N 186.0; Li3N -167.8; K2Te -343.2.
ΔE = 2×(-167.8) + 3×(-343.2) − 3×(-347.7) − 2×(186.0) ≈ -694 ± 60 kJ/mol

3 AgF + AlN ⟶ Ag3N + AlF3
Formation energies (kJ/mol): AgF -204.10; AlN -314.56; Ag3N 318.66; AlF3 -1515.07.
ΔE = 1×(318.66) + 1×(-1515.07) − 3×(-204.10) − 1×(-314.56) ≈ -270 ± 30 kJ/mol

3 Li2Te + 2 GaCl3 ⟶ 6 LiCl + Ga2Te3
Formation energies (kJ/mol): Li2Te -347.7; GaCl3 -522.1; LiCl -410.0; Ga2Te3 -197.2.
ΔE = 6×(-410.0) + 1×(-197.2) − 3×(-347.7) − 2×(-522.1) ≈ -570 ± 50 kJ/mol

2 Nd2Se3 + 3 ZrO2 ⟶ 2 Nd2O3 + 3 ZrSe2
Formation energies (kJ/mol): Nd2Se3 -1063.9; ZrO2 -1099.8; Nd2O3 -1806.6; ZrSe2 -440.3.
ΔE = 2×(-1806.6) + 3×(-440.3) − 2×(-1063.9) − 3×(-1099.8) ≈ 493 ± 60 kJ/mol

K2Se + BaCl2 ⟶ 2 KCl + BaSe
Formation energies (kJ/mol): K2Se -371; BaCl2 -865; KCl -437; BaSe -462.
ΔE = 2×(-437) + 1×(-462) − 1×(-371) − 1×(-865) = -100 ± 17 kJ/mol


Cs2Se + CaCl2 ⟶ 2 CsCl + CaSe
Formation energies (kcal/mol): Cs2Se -89.4; CaCl2 -191.4; CsCl -106.1; CaSe -106.7.
ΔE = 2×(-106.1) + 1×(-106.7) − 1×(-89.4) − 1×(-191.4) ≈ -38 ± 4 kcal/mol

3 Cs2O + 2 AlBr3 ⟶ 6 CsBr + Al2O3
Formation energies (kcal/mol): Cs2O -81.1; AlBr3 -118.9; CsBr -95.6; Al2O3 -402.7.
ΔE = 6×(-95.6) + 1×(-402.7) − 3×(-81.1) − 2×(-118.9) ≈ -495 ± 7 kcal/mol

Na3N + ScCl3 ⟶ 3 NaCl + ScN
Formation energies (kcal/mol): Na3N 18.9; ScCl3 -227.3; NaCl -98.7; ScN -98.5.
ΔE = 3×(-98.7) + 1×(-98.5) − 1×(18.9) − 1×(-227.3) ≈ -186 ± 6 kcal/mol

2 La2Te3 + 3 HfI4 ⟶ 4 LaI3 + 3 HfTe2
Formation energies (kcal/mol): La2Te3 -211; HfI4 -119; LaI3 -161; HfTe2 -69.
ΔE = 4×(-161) + 3×(-69) − 2×(-211) − 3×(-119) = -72 ± 17 kcal/mol

MgCl2 + CaI2 ⟶ MgI2 + CaCl2
Formation energies (kcal/mol): MgCl2 -154; CaI2 -128; MgI2 -88; CaCl2 -191.
ΔE = 1×(-88) + 1×(-191) − 1×(-154) − 1×(-128) = 3 ± 1 kcal/mol

2 LiBr + K2Te ⟶ Li2Te + 2 KBr
Formation energies (kcal/mol): LiBr -82; K2Te -82; Li2Te -83; KBr -92.
ΔE = 1×(-83) + 2×(-92) − 2×(-82) − 1×(-82) = -21 ± 5 kcal/mol